# Relaxed crystal structures (computed, from a machine-learned potential, ±1.2 kcal/mol per atom)

LaAg2Ge2
Space group I4/mmm (No. 139), 10 atoms in the conventional cell
Cell: a = 4.324 Å, c = 10.860 Å
La ×2 at 0.5000 0.5000 0.5000; neighbours 8 Ge at 3.29 Å, 8 Ag at 3.47 Å, 4 La at 4.32 Å
Ag ×4 at 0.5000 0.0000 0.7500; neighbours 4 Ge at 2.63 Å, 4 Ag at 3.06 Å, 4 La at 3.47 Å
Ge ×4 at 0.5000 0.5000 0.8874; neighbours 1 Ge at 2.45 Å, 4 Ag at 2.63 Å, 4 La at 3.29 Å
Volume 101.5 Å³ per formula unit, formation energy -58 kcal/mol
Same arrangement of atoms: GdMn2Si2, ThMn2Ge2, CaPd2As2, YbCu2Ge2

LaAgGe
Space group P6_3mc (No. 186), 6 atoms in the conventional cell
Cell: a = 4.537 Å, c = 7.874 Å
La ×2 at 0.0000 0.0000 0.2423; neighbours 6 Ge at 3.13–3.43 Å, 6 Ag at 3.21–3.35 Å, 8 La at 3.94–4.54 Å
Ag ×2 at 0.6667 0.3333 0.5066; neighbours 3 Ge at 2.64 Å, 6 La at 3.21–3.35 Å
Ge ×2 at 0.6667 0.3333 0.9605; neighbours 3 Ag at 2.64 Å, 6 La at 3.13–3.43 Å
Volume 70.2 Å³ per formula unit, formation energy -47 kcal/mol
Same arrangement of atoms: PrAgGe, GdZnGa, DyCuGe, LaAuGe

AgLa3GeS7
Space group P6_3 (No. 173), 24 atoms in the conventional cell
Cell: a = 10.395 Å, c = 5.823 Å
La ×6 at 0.6410 0.7652 0.4565; neighbours 8 S at 2.91–3.11 Å
Ag ×2 at 0.0000 0.0000 0.9001; neighbours 3 S at 2.45 Å
Ge ×2 at 0.3333 0.6667 0.0402; neighbours 4 S at 2.18–2.22 Å
S ×2 at 0.6667 0.3333 0.1660; neighbours 1 Ge at 2.18 Å, 3 La at 3.08 Å
S ×6 at 0.1747 0.9082 0.9429; neighbours 1 Ag at 2.45 Å, 4 La at 2.95–3.11 Å
S ×6 at 0.1097 0.5883 0.1910; neighbours 1 Ge at 2.22 Å, 3 La at 2.91–3.07 Å
Volume 272.5 Å³ per formula unit, formation energy -489 kcal/mol
Same arrangement of atoms: CuGd3SiSe7, CuLa3SiS7, ZnLa3AlS7, CuDy3GeS7

Li2AgGe
Space group F-43m (No. 216), 16 atoms in the conventional cell
Cell: a = 6.198 Å
Li ×4 at 0.2500 0.2500 0.2500; neighbours 4 Ge at 2.68 Å, 4 Li at 2.68 Å, 6 Ag at 3.10 Å
Li ×4 at 0.5000 0.5000 0.0000; neighbours 4 Ag at 2.68 Å, 4 Li at 2.68 Å, 6 Ge at 3.10 Å
Ag ×4 at 0.7500 0.2500 0.2500; neighbours 4 Ge at 2.68 Å, 10 Li at 2.68–3.10 Å
Ge ×4 at 0.0000 0.5000 0.0000; neighbours 10 Li at 2.68–3.10 Å, 4 Ag at 2.68 Å
Volume 59.5 Å³ per formula unit, formation energy -27 kcal/mol
Same arrangement of atoms: Mn2NiSn, MoW2Tc, KBa2Re, Li2CuSb

Li3Ag2Ge3
Space group Pn-3m (No. 224), 16 atoms in the conventional cell, origin choice 2
Cell: a = 6.339 Å
Li ×2 at 0.7500 0.7500 0.7500; neighbours 4 Li at 2.74 Å, 4 Ag at 2.74 Å
Li ×4 at 0.5000 0.0000 0.0000; neighbours 6 Ge at 2.74 Å, 2 Li at 2.74 Å, 6 Ag at 3.17 Å
Ag ×4 at 0.5000 0.0000 0.5000; neighbours 6 Ge at 2.74 Å, 8 Li at 2.74–3.17 Å
Ge ×6 at 0.7500 0.2500 0.2500; neighbours 4 Ag at 2.74 Å, 4 Li at 2.74 Å
Volume 127.4 Å³ per formula unit, formation energy -20 kcal/mol

LuAgGe
Space group P-62m (No. 189), 9 atoms in the conventional cell
Cell: a = 6.977 Å, c = 4.114 Å
Lu ×3 at 0.5835 0.0000 0.0000; neighbours 5 Ge at 2.91–2.94 Å, 6 Ag at 3.10–3.26 Å, 6 Lu at 3.63–4.11 Å
Ag ×3 at 0.2511 0.0000 0.5000; neighbours 4 Ge at 2.66–2.70 Å, 2 Ag at 3.03 Å, 6 Lu at 3.10–3.26 Å
Ge ×2 at 0.3333 0.6667 0.5000; neighbours 3 Ag at 2.66 Å, 6 Lu at 2.94 Å
Ge ×1 at 0.0000 0.0000 0.0000; neighbours 6 Ag at 2.70 Å, 3 Lu at 2.91 Å
Volume 57.8 Å³ per formula unit, formation energy -46 kcal/mol
Same arrangement of atoms: ScCuSi, HfOsP, GdAgSi, UPtIn